# CaG2P2O9 in Pnma (No. 62): G = Ti, V, Mn and Fe (calculated, machine-learned potential, ±3 kJ/mol per atom)

CaTi2P2O9: a 14.280 Å; b 6.515 Å; c 7.313 Å; formation energy from the elements -4090 kJ/mol. CaV2P2O9: a 14.117 Å; b 6.439 Å; c 7.287 Å; formation energy from the elements -3813 kJ/mol. CaMn2P2O9: a 14.142 Å; b 6.348 Å; c 7.285 Å; formation energy from the elements -3519 kJ/mol. CaFe2P2O9: a 14.232 Å; b 6.364 Å; c 7.264 Å; formation energy from the elements -3379 kJ/mol.

* * *

# Crystal structures of CaPO4 (±0.9 kcal/mol)

1) P2_1/c, 72.9 Å³ per formula unit, energy above the lowest 0.0 kcal/mol
   Ca: 9 O at 2.38–3.13 Å
   P: 4 O at 1.51–1.62 Å
   O: 1 P at 1.51–1.62 Å, 2 to 3 Ca at 2.38–3.13 Å
2) P-1, 79.4 Å³ per formula unit, energy above the lowest 0.9 kcal/mol
   Ca: 7 to 8 O at 2.32–2.67 Å
   P: 4 O at 1.50–1.56 Å
   O: 1 P at 1.50–1.56 Å, 1 to 3 Ca at 2.32–2.67 Å

* * *

# Crystal structures of Ca10P6O25 (±30 kJ/mol)

A) P-6, 525.6 Å³ per formula unit, energy above the lowest 2.5 kJ/mol; a = 9.433 Å, c = 6.821 Å
   Ca: 6 to 9 O at 2.16–2.98 Å
   P: 4 O at 1.53–1.55 Å
   O: 0 to 1 P at 1.53–1.55 Å, 3 Ca at 2.16–2.98 Å
B) P3, 521.4 Å³ per formula unit, energy above the lowest 0.0 kJ/mol; a = 9.386 Å, c = 6.834 Å
   Ca: 6 to 9 O at 2.18–3.12 Å
   P: 4 O at 1.53–1.55 Å
   O: 0 to 1 P at 1.53–1.55 Å, 3 Ca at 2.18–3.12 Å

* * *

# Crystal structures of Ca2P2O7 (±7 kJ/mol)

1) P4_1, 133.0 Å³ per formula unit, energy above the lowest 0.0 kJ/mol; a = 6.653 Å, c = 24.046 Å
   Ca: 7 to 9 O at 2.29–3.14 Å
   P: 4 O at 1.49–1.62 Å
   O: 1 to 2 P at 1.49–1.62 Å, 1 to 3 Ca at 2.29–3.14 Å
2) P2_1/c, 141.5 Å³ per formula unit, energy above the lowest 9.8 kJ/mol; a = 5.299 Å, b = 8.474 Å, c = 13.654 Å, β = 112.7 °
   Ca: 8 O at 2.24–2.81 Å
   P: 4 O at 1.50–1.60 Å
   O: 1 to 2 P at 1.50–1.60 Å, 0 to 3 Ca at 2.24–2.81 Å

* * *

# CaRP4O12 in C2/c (No. 15): R = Ti, V, Cr and Cu (±0.03 eV per atom)

CaTiP4O12: a 12.292 Å; b 8.709 Å; c 10.179 Å; β 119.3 °; formation energy from the elements -48.24 eV per formula unit. CaVP4O12: a 12.189 Å; b 8.701 Å; c 9.992 Å; β 118.7 °; formation energy from the elements -47.83 eV per formula unit. CaCrP4O12: a 12.247 Å; b 8.746 Å; c 10.115 Å; β 119.9 °; formation energy from the elements -46.98 eV per formula unit. CaCuP4O12: a 12.283 Å; b 8.645 Å; c 9.535 Å; β 118.7 °; formation energy from the elements -44.60 eV per formula unit.

* * *

# Crystal structures of CaS2O10 (±7 meV/atom)

1) P6_2, 208.4 Å³ per formula unit, relative energy 0 meV/atom
   Ca: 6 O at 2.30–2.58 Å
   S: 3 O at 1.42–1.47 Å, 1 S at 2.15 Å
   O: 1 S at 1.42 Å
   O: 1 O at 1.20 Å
   O: 1 S at 1.47 Å, 1 Ca at 2.30 Å
   O: 1 S at 1.46 Å, 1 Ca at 2.30 Å
   O: 1 O at 1.20 Å, 1 Ca at 2.58 Å
2) P6_4, 208.5 Å³ per formula unit, relative energy 0 meV/atom
   Ca: 6 O at 2.30–2.58 Å
   S: 3 O at 1.42–1.46 Å, 1 S at 2.15 Å
   O: 1 S at 1.46 Å, 1 Ca at 2.30 Å
   O: 1 S at 1.46 Å, 1 Ca at 2.30 Å
   O: 1 S at 1.42 Å
   O: 1 O at 1.20 Å, 1 Ca at 2.58 Å
   O: 1 O at 1.20 Å

* * *

# Mixtures of solids and their lowest-energy products at 0 K

CaS + Tl2S: no products of lower energy found
H2Se + Be → H2 + BeSe   -2.12 ± 0.2 eV
ZrS2 + PbS2 → PbS + ZrS3   -0.53 ± 0.14 eV
Ce2O3 + 2 Ho → 2 Ce + Ho2O3   -0.81 ± 0.14 eV
KBr + In: no products of lower energy found
GaI3 + Sc → Ga + ScI3   -2.87 ± 0.1 eV

* * *

# CaX2S4 in I-42d (No. 122): X = La, Nd, Sm, Gd, Dy and Ho (±3 kJ/mol per atom)

| compound | a (Å) | c (Å) | formation energy (kJ/mol) |
| --- | --- | --- | --- |
| CaLa2S4 | 8.606 | 8.684 | -1672 |
| CaNd2S4 | 8.451 | 8.506 | -1636 |
| CaSm2S4 | 8.403 | 8.439 | -1619 |
| CaGd2S4 | 8.351 | 8.384 | -1616 |
| CaDy2S4 | 8.327 | 8.317 | -1619 |
| CaHo2S4 | 8.301 | 8.293 | -1616 |